# Isostructural Mg6ACd, A = Ti, V, Cr, Mn, Fe, Co and Ni, Amm2 (No. 38) (computed, machine-learned potential, ±0.05 eV/atom)

compound,a (Å),b (Å),c (Å),A–Mg distance (Å),energy of formation (eV/atom)
Mg6TiCd,4.939,6.194,11.031,3.01,0.058
Mg6VCd,4.950,6.209,10.826,3.01,0.125
Mg6CrCd,4.968,6.236,10.814,3.03,0.096
Mg6MnCd,4.975,6.249,10.814,3.04,0.029
Mg6FeCd,4.882,6.193,10.667,2.96,0.115
Mg6CoCd,4.824,6.200,10.556,2.93,0.086
Mg6NiCd,4.811,6.190,10.512,2.91,0.014

---

# Isostructural Mg6CdAO8, A = V, Mn, Fe, Co and Cu, P4/mmm (No. 123) (±3 kJ/mol per atom)

| compound | a (Å) | c (Å) | volume per formula unit (Å³) | formation energy from the elements (kJ/mol) |
| --- | --- | --- | --- | --- |
| Mg6CdVO8 | 4.303 | 8.557 | 158.4 | -4168 |
| Mg6CdMnO8 | 4.315 | 8.602 | 160.2 | -4164 |
| Mg6CdFeO8 | 4.295 | 8.574 | 158.2 | -4038 |
| Mg6CdCoO8 | 4.290 | 8.539 | 157.2 | -4011 |
| Mg6CdCuO8 | 4.308 | 8.435 | 156.6 | -3892 |

---

# LiMg6Cd polymorphs (±1.2 kcal/mol)

a) Amm2, 172.6 Å³ per formula unit, relative energy 0.1 kcal/mol; a = 5.036 Å, b = 6.302 Å, c = 10.876 Å
   Li (0.500, 0.500, 0.332): 2 Cd at 3.08 Å, 10 Mg at 3.09–3.18 Å
   Mg (0.500, 0.253, 0.085): 2 Cd at 3.09 Å, 2 Li at 3.10–3.18 Å, 8 Mg at 3.11–3.19 Å
   Mg (0.500, 0.500, 0.835): 10 Mg at 3.10–3.15 Å, 2 Li at 3.15 Å
   Mg (0.000, 0.247, 0.914): 2 Cd at 3.09–3.20 Å, 2 Li at 3.09 Å, 8 Mg at 3.10–3.19 Å
   Mg (0.000, 0.500, 0.667): 10 Mg at 3.11–3.16 Å, 2 Cd at 3.15 Å
   Cd (0.000, 0.500, 0.168): 2 Li at 3.08 Å, 10 Mg at 3.09–3.20 Å
b) Amm2, 172.5 Å³ per formula unit, relative energy 0.0 kcal/mol; a = 5.020 Å, b = 6.313 Å, c = 10.888 Å
   Li (0.500, 0.500, 0.333): 10 Mg at 3.09–3.17 Å, 2 Cd at 3.16 Å
   Mg (0.500, 0.748, 0.084): 8 Mg at 3.09–3.18 Å, 2 Li at 3.13–3.17 Å, 2 Cd at 3.14 Å
   Mg (0.000, 0.751, 0.914): 2 Li at 3.09 Å, 2 Cd at 3.09 Å, 8 Mg at 3.11–3.19 Å
   Mg (0.000, 0.500, 0.168): 2 Li at 3.09 Å, 10 Mg at 3.09–3.19 Å
   Mg (0.000, 0.500, 0.667): 2 Cd at 3.10 Å, 10 Mg at 3.11–3.17 Å
   Cd (0.500, 0.500, 0.834): 10 Mg at 3.09–3.15 Å, 2 Li at 3.16 Å

---

# Relaxed crystal structures (±0.05 eV/atom)

### MgCd
Space group Amm2 (No. 38), 12 atoms in the conventional cell
Cell: a = 5.115 Å, b = 9.240 Å, c = 5.285 Å
Mg ×4 at 0.0000 0.1695 0.1562; neighbours 5 Mg at 3.03–3.16 Å, 7 Cd at 3.05–3.12 Å
Mg ×2 at 0.5000 0.0000 0.3473; neighbours 8 Cd at 3.03–3.09 Å, 4 Mg at 3.16 Å
Cd ×2 at 0.0000 0.0000 0.6576; neighbours 8 Mg at 3.04–3.08 Å, 4 Cd at 3.14 Å
Cd ×4 at 0.5000 0.3325 0.3411; neighbours 7 Mg at 3.03–3.12 Å, 5 Cd at 3.05–3.14 Å
Volume 41.6 Å³ per formula unit, formation energy -0.065 eV/atom

### Mg15Cd
Space group P-6m2 (No. 187), 16 atoms in the conventional cell
Cell: a = 6.328 Å, c = 10.327 Å
Mg ×1 at 0.0000 0.0000 0.0000; neighbours 12 Mg at 3.16–3.18 Å
Mg ×3 at 0.4985 0.9970 0.5000; neighbours 10 Mg at 3.14–3.19 Å, 2 Cd at 3.16 Å
Mg ×3 at 0.5007 0.0013 0.0000; neighbours 12 Mg at 3.15–3.19 Å
Mg ×6 at 0.3323 0.1661 0.7470; neighbours 1 Cd at 3.13 Å, 11 Mg at 3.14–3.19 Å
Mg ×2 at 0.3333 0.6667 0.7515; neighbours 12 Mg at 3.15 Å
Cd ×1 at 0.0000 0.0000 0.5000; neighbours 12 Mg at 3.13–3.16 Å
Volume 358.1 Å³ per formula unit, formation energy -0.011 eV/atom

### MgCd
Space group Amm2 (No. 38), 12 atoms in the conventional cell
Cell: a = 4.939 Å, b = 3.193 Å, c = 15.886 Å
Mg ×2 at 0.5000 0.0000 0.9936; neighbours 8 Cd at 3.03–3.12 Å, 4 Mg at 3.16–3.19 Å
Mg ×2 at 0.5000 0.0000 0.6654; neighbours 6 Cd at 3.05–3.07 Å, 6 Mg at 3.10–3.19 Å
Mg ×2 at 0.0000 0.0000 0.7833; neighbours 8 Cd at 3.04–3.13 Å, 4 Mg at 3.10–3.19 Å
Cd ×2 at 0.5000 0.5000 0.8308; neighbours 8 Mg at 3.04–3.07 Å, 4 Cd at 3.08–3.19 Å
Cd ×2 at 0.0000 0.5000 0.9467; neighbours 6 Mg at 3.03 Å, 6 Cd at 3.08–3.19 Å
Cd ×2 at 0.0000 0.5000 0.6136; neighbours 8 Mg at 3.05–3.13 Å, 4 Cd at 3.09–3.19 Å
Volume 41.7 Å³ per formula unit, formation energy -0.072 eV/atom

### Mg14MnCd
Space group Amm2 (No. 38), 32 atoms in the conventional cell
Cell: a = 10.176 Å, b = 6.305 Å, c = 10.901 Å
Mg ×2 at 0.5000 0.5000 0.8340; neighbours 12 Mg at 3.14–3.18 Å
Mg ×2 at 0.5000 0.0000 0.8340; neighbours 12 Mg at 3.14–3.20 Å
Mg ×4 at 0.0000 0.2514 0.5855; neighbours 8 Mg at 3.08–3.17 Å, 2 Mn at 3.11–3.19 Å, 2 Cd at 3.13–3.17 Å
Mg ×4 at 0.5000 0.2502 0.5826; neighbours 12 Mg at 3.14–3.20 Å
Mg ×8 at 0.2417 0.2477 0.4150; neighbours 1 Mn at 3.05 Å, 1 Cd at 3.06 Å, 10 Mg at 3.08–3.20 Å
Mg ×4 at 0.2473 0.5000 0.6685; neighbours 1 Mn at 3.08 Å, 11 Mg at 3.10–3.19 Å
Mg ×4 at 0.2485 0.0000 0.6669; neighbours 1 Cd at 3.11 Å, 11 Mg at 3.11–3.16 Å
Mn ×2 at 0.0000 0.5000 0.8317; neighbours 10 Mg at 3.05–3.19 Å, 2 Cd at 3.15 Å
Cd ×2 at 0.0000 0.0000 0.8331; neighbours 10 Mg at 3.06–3.17 Å, 2 Mn at 3.15 Å
Volume 349.7 Å³ per formula unit, formation energy 0.017 eV/atom

---

# MgCd2 polymorphs (±7 meV/atom)

1) R32, 62.7 Å³ per formula unit, energy above the lowest 27 meV/atom
   Mg: 9 Cd at 3.08 Å, 3 Mg at 3.09 Å
   Cd: 4 Mg at 3.08 Å, 8 Cd at 3.09 Å
   Cd: 6 Cd at 3.09 Å, 6 Mg at 3.09 Å

2) C2/m, 62.2 Å³ per formula unit, energy above the lowest 10 meV/atom
   Mg: 9 Cd at 3.03–3.11 Å, 3 Mg at 3.12–3.14 Å
   Cd: 5 Mg at 3.06–3.11 Å, 7 Cd at 3.06–3.12 Å
   Cd: 4 Mg at 3.03–3.07 Å, 8 Cd at 3.05–3.13 Å

3) Cmcm, 61.8 Å³ per formula unit, energy above the lowest 2 meV/atom
   Mg: 10 Cd at 3.00–3.10 Å, 2 Mg at 3.24 Å
   Cd: 7 Cd at 2.99–3.21 Å, 5 Mg at 3.00–3.10 Å

4) C2/c, 62.2 Å³ per formula unit, energy above the lowest 0 meV/atom
   Mg: 10 Cd at 3.00–3.18 Å, 2 Mg at 3.23 Å
   Cd: 7 Cd at 2.98–3.23 Å, 5 Mg at 3.00–3.18 Å

---

# MgCd3 polymorphs (±0.6 kcal/mol)

1) Pmm2, 83.2 Å³ per formula unit, relative energy 1.9 kcal/mol; a = 3.197 Å, b = 4.923 Å, c = 5.287 Å
   Mg (0.000, 0.500, 0.336): 10 Cd at 3.02–3.12 Å, 2 Mg at 3.20 Å
   Cd (0.000, 0.000, 0.005): 2 Mg at 3.02 Å, 10 Cd at 3.05–3.20 Å
   Cd (0.500, 0.000, 0.497): 8 Cd at 3.02–3.20 Å, 4 Mg at 3.06 Å
   Cd (0.500, 0.500, 0.829): 8 Cd at 3.02–3.20 Å, 4 Mg at 3.06–3.12 Å

2) Pm-3m, 83.4 Å³ per formula unit, relative energy 1.1 kcal/mol; a = 4.369 Å
   Mg (0.500, 0.500, 0.500): 12 Cd at 3.09 Å
   Cd (0.000, 0.000, 0.500): 4 Mg at 3.09 Å, 8 Cd at 3.09 Å

3) P6_3/mmc, 82.4 Å³ per formula unit, relative energy 0.0 kcal/mol; a = 6.172 Å, c = 4.995 Å
   Mg (0.667, 0.333, 0.750): 12 Cd at 3.06–3.09 Å
   Cd (0.665, 0.833, 0.750): 4 Mg at 3.06–3.09 Å, 8 Cd at 3.07–3.10 Å

---

# Isostructural Mg14CdJO16, J = Ti, V, Fe, Co and Ni, P4/mmm (No. 123) (±3 kJ/mol per atom)

compound     a (Å)  c (Å)  J–O distance (Å)  energy of formation (kJ/mol)
Mg14CdTiO16  8.497  4.246  2.12              -9008
Mg14CdVO16   8.473  4.243  2.12              -9001
Mg14CdFeO16  8.470  4.243  2.12              -8869
Mg14CdCoO16  8.462  4.238  2.12              -8846
Mg14CdNiO16  8.450  4.233  2.10              -8854

---

# Isostructural Mg6XCd, X = Ti, V, Cr, Co and Ni, Amm2 (No. 38) (±1.2 kcal/mol per atom)

{"compound": "Mg6TiCd", "a (Å)": "4.950", "b (Å)": "6.259", "c (Å)": "10.950", "volume per formula unit (Å³)": "169.6", "formation energy from the elements (kcal/mol)": "11"}
{"compound": "Mg6VCd", "a (Å)": "4.973", "b (Å)": "6.237", "c (Å)": "10.767", "volume per formula unit (Å³)": "167.0", "formation energy from the elements (kcal/mol)": "24"}
{"compound": "Mg6CrCd", "a (Å)": "4.985", "b (Å)": "6.238", "c (Å)": "10.790", "volume per formula unit (Å³)": "167.8", "formation energy from the elements (kcal/mol)": "18"}
{"compound": "Mg6CoCd", "a (Å)": "4.878", "b (Å)": "6.177", "c (Å)": "10.490", "volume per formula unit (Å³)": "158.0", "formation energy from the elements (kcal/mol)": "16"}
{"compound": "Mg6NiCd", "a (Å)": "4.855", "b (Å)": "6.129", "c (Å)": "10.533", "volume per formula unit (Å³)": "156.7", "formation energy from the elements (kcal/mol)": "3"}